Relaxed crystal structure (computed, machine-learned potential, ±1.2 kcal/mol per atom)

NbNi4P16
Space group C2/c (No. 15), 84 atoms in the conventional cell
Cell: a = 19.724 Å, b = 5.688 Å, c = 11.148 Å, β = 100.78 °
Nb ×4 at 0.5000 0.8937 0.7500; neighbours 8 P at 2.53–2.58 Å
Ni ×8 at 0.7494 0.9460 0.6292; neighbours 6 P at 2.21–2.39 Å
Ni ×8 at 0.6070 0.5961 0.0740; neighbours 6 P at 2.26–2.32 Å
P ×8 at 0.5040 0.2438 0.6050; neighbours 2 P at 2.23 Å, 1 Ni at 2.31 Å, 1 Nb at 2.58 Å
P ×8 at 0.8766 0.5044 0.6599; neighbours 3 P at 2.22 Å, 1 Nb at 2.53 Å
P ×8 at 0.8579 0.8692 0.7178; neighbours 2 P at 2.22 Å, 2 Ni at 2.23–2.30 Å
P ×8 at 0.5634 0.4525 0.3687; neighbours 2 P at 2.22 Å, 1 Ni at 2.31 Å, 1 Nb at 2.56 Å
P ×8 at 0.5638 0.2239 0.0801; neighbours 2 P at 2.23–2.24 Å, 1 Ni at 2.29 Å, 1 Nb at 2.55 Å
P ×8 at 0.6421 0.9652 0.0429; neighbours 2 Ni at 2.21–2.26 Å, 2 P at 2.23 Å
P ×8 at 0.7127 0.4357 0.0534; neighbours 1 P at 2.20 Å, 3 Ni at 2.30–2.39 Å
P ×8 at 0.7216 0.1620 0.3127; neighbours 2 P at 2.20–2.23 Å, 2 Ni at 2.30–2.36 Å
Volume 307.2 Å³ per formula unit, formation energy -180 kcal/mol